Lowest-energy products of mixtures of solids, 0 K (calculated)

Zn3N2 + SmN: no products of lower energy found

CaO + GeO2 ⟶ CaGeO3
Formation energies (kJ/mol): CaO -635; GeO2 -580; CaGeO3 -1294.
ΔE = 1×(-1294) − 1×(-635) − 1×(-580) = -79 ± 8 kJ/mol

AcCl3 + Pb: no products of lower energy found

Y2Se3 + IrSe2: no products of lower energy found

---

FeBr3 + TbBr3: no products of lower energy found
K2Se + Ba -> 2 K + BaSe   -91 ± 15 kJ/mol